## Ternary oxides from I2O5 and oxides of the alkaline earth metals (calculated, from a machine-learned potential, ±3 kcal/mol)

Mg: reaction MgO + I2O5 → MgI2O6; energy per formula unit of product -32 kcal/mol. Ca: reaction CaO + I2O5 → CaI2O6; energy per formula unit of product -53 kcal/mol. Sr: reaction SrO + I2O5 → SrI2O6; energy per formula unit of product -65 kcal/mol. Ba: reaction BaO + I2O5 → BaI2O6; energy per formula unit of product -76 kcal/mol.

* * *

## Ternary oxides from Er2O3 and oxides of the pnictogens (±0.1 eV)

element: P, As, Sb
reaction: P2O5 + Er2O3 → 2 ErPO4, As2O5 + Er2O3 → 2 ErAsO4, Sb2O5 + Er2O3 → 2 ErSbO4
reaction energy per formula unit formed (eV): -2.76, -1.92, -1.24
change in volume (%): -7.7, -1.4, -3.2

* * *

## Ternary oxides from TiO2 and oxides of the alkaline earth metals (±19 kJ/mol)

element  reaction                    energy per formula unit of product (kJ/mol)
Mg       3 MgO + 2 TiO2 -> Mg3Ti2O7  39
Ca       3 CaO + 2 TiO2 -> Ca3Ti2O7  -153
Sr       3 SrO + 2 TiO2 -> Sr3Ti2O7  -294
Ba       3 BaO + 2 TiO2 -> Ba3Ti2O7  -356